Lowest-energy products of mixtures of solids, 0 K (computed)

Li2Te + Y2Te3: no products of lower energy found
Co2S3 + 6 K -> 2 Co + 3 K2S   -201 ± 9 kcal/mol
2 BeO + Rb2O -> Rb2Be2O3   -17 ± 3 kcal/mol
UO3 + 2 Nd -> U + Nd2O3   -135 ± 3 kcal/mol
5 SrO + Tc2O7 -> 3 SrO2 + 2 SrTcO3   -34 ± 7 kcal/mol
Hg2F2 + Ba -> 2 Hg + BaF2   -173 ± 2 kcal/mol
SbF3 + Al -> Sb + AlF3   -139 ± 2 kcal/mol
3 Rb2Te + Sb2Te3 -> 2 Sb + 6 RbTe   -22 ± 12 kcal/mol
NaCl + CuCl2: no products of lower energy found
6 MgF2 + 7 Ho -> 4 HoF3 + 3 Mg2Ho   -32 ± 11 kcal/mol


CeTe2 + 2 Ba -> Ce + 2 BaTe   −87 ± 4 kcal/mol
3 CuS + 2 Sc -> 3 Cu + Sc2S3   −216 ± 6 kcal/mol
DyF3 + ThF4: no products of lower energy found
3 Hg2I2 + 2 Sc -> 6 Hg + 2 ScI3   −157 ± 6 kcal/mol
RuCl3 + BeCl2: no products of lower energy found
NdN + NH3: no products of lower energy found
3 GeBr2 + 2 Tb -> 3 Ge + 2 TbBr3   −254 ± 5 kcal/mol
HfSe2 + SiSe2: no products of lower energy found
Gd2S3 + Yb2S3: no products of lower energy found
EuBr2 + Hg2Br2: no products of lower energy found